Crystal structure (calculated, from a machine-learned potential, ±0.03 eV/atom)

V3P4O16
Space group P2_1/c (No. 14), 46 atoms in the conventional cell
Cell: a = 8.158 Å, b = 5.021 Å, c = 15.049 Å, β = 114.28 °
V ×2 at 0.0000 0.5000 0.5000
V ×4 at 0.3201 0.9041 0.3025
P ×4 at 0.9659 0.9969 0.3526
P ×4 at 0.5697 0.4327 0.3833
O ×4 at 0.7527 0.4012 0.4662
O ×4 at 0.0266 0.2018 0.4354
O ×4 at 0.9348 0.7215 0.3837
O ×4 at 0.4863 0.6978 0.3969
O ×4 at 0.1216 0.9875 0.3185
O ×4 at 0.4475 0.2039 0.3774
O ×4 at 0.5883 0.4639 0.2846
O ×4 at 0.7968 0.0856 0.2676
Volume 281.0 Å³ per formula unit, formation energy -2.439 eV/atom